## Ternary oxides from WO3 and oxides of the alkaline earth metals (calculated, ±0.1 eV)

element: Mg, Ca, Sr, Ba
reaction: MgO + WO3 -> MgWO4, CaO + WO3 -> CaWO4, SrO + WO3 -> SrWO4, BaO + WO3 -> BaWO4
reaction energy per formula unit formed (eV): -0.72, -1.58, -2.13, -2.46


## Ternary oxides from WO3 and oxides of the 3d metals (±10 kJ/mol)

- Mn: reaction MnO + WO3 → MnWO4, reaction energy per formula unit formed -82 kJ/mol, change in volume -6.6 %
- Co: reaction CoO + WO3 → CoWO4, reaction energy per formula unit formed -59 kJ/mol, change in volume -14.1 %
- Ni: reaction NiO + WO3 → NiWO4, reaction energy per formula unit formed -46 kJ/mol, change in volume -9.5 %
- Cu: reaction CuO + WO3 → CuWO4, reaction energy per formula unit formed -20 kJ/mol, change in volume -9.4 %
- Zn: reaction ZnO + WO3 → ZnWO4, reaction energy per formula unit formed -39 kJ/mol, change in volume -13.4 %


## Ternary oxides from BaO and oxides of group 6

element	reaction	reaction energy per formula unit formed (kJ/mol)
Cr	CrO3 + BaO ⟶ BaCrO4	-308
Mo	MoO3 + BaO ⟶ BaMoO4	-260
W	WO3 + BaO ⟶ BaWO4	-237


## Ternary oxides from CoO and oxides of the alkaline earth metals (±1.5 kcal/mol)

element,reaction,energy per formula unit of product (kcal/mol),change in volume (%)
Mg,MgO + CoO -> MgCoO2,-1,-11.0
Ca,CaO + CoO -> CaCoO2,4,-10.5
Ba,BaO + CoO -> BaCoO2,-4,1.5


## Ternary oxides from CoO and oxides of the 3d metals (±6 kJ/mol)

{"element": "Ni", "reaction": "NiO + CoO -> CoNiO2", "reaction energy per formula unit formed (kJ/mol)": "3"}
{"element": "Cu", "reaction": "CuO + CoO -> CoCuO2", "reaction energy per formula unit formed (kJ/mol)": "-46"}
{"element": "Zn", "reaction": "ZnO + CoO -> ZnCoO2", "reaction energy per formula unit formed (kJ/mol)": "17"}


## Ternary sulfides from In2S3 and sulfides of the alkaline earth metals (±4 kcal/mol)

element	reaction	reaction energy per formula unit formed (kcal/mol)
Mg	MgS + In2S3 -> MgIn2S4	-2
Ca	CaS + In2S3 -> CaIn2S4	8
Sr	SrS + In2S3 -> SrIn2S4	-8
Ba	BaS + In2S3 -> BaIn2S4	-16